Crystal structures (computed, ±0.7 kcal/mol per atom)

Li9Co5Mn2O16
Space group C2 (No. 5), 64 atoms in the conventional cell
Cell: a = 9.716 Å, b = 11.240 Å, c = 4.950 Å, β = 109.23 °
Li ×2 at 0.5000 0.3732 0.5000
Li ×4 at 0.7458 0.7513 0.4961
Li ×2 at 0.5000 0.6328 0.5000
Li ×4 at 0.7356 0.9978 0.4827
Li ×2 at 0.5000 0.8820 0.5000
Li ×2 at 0.5000 0.1124 0.5000
Li ×2 at 0.5000 0.9947 0.0000
Mn ×2 at 0.5000 0.5019 0.0000
Mn ×2 at 0.5000 0.2442 0.0000
Co ×4 at 0.7481 0.8760 0.9980
Co ×2 at 0.5000 0.7528 0.0000
Co ×4 at 0.7485 0.1247 0.9973
O ×4 at 0.6156 0.3767 0.2227
O ×4 at 0.3728 0.2489 0.2206
O ×4 at 0.6188 0.6233 0.2214
O ×4 at 0.8717 0.0013 0.2197
O ×4 at 0.6277 0.8678 0.2267
O ×4 at 0.3697 0.7511 0.2164
O ×4 at 0.6254 0.1343 0.2280
O ×4 at 0.3620 0.9999 0.2281
Volume 255.2 Å³ per formula unit, formation energy −1403 kcal/mol

Fe3WC14S2O14
Space group C2/m (No. 12), 136 atoms in the conventional cell
Cell: a = 17.127 Å, b = 14.182 Å, c = 8.692 Å, β = 97.46 °
Fe ×4 at 0.8555 0.0000 0.0572
Fe ×8 at 0.1419 0.1190 0.7174
W ×4 at 0.3711 0.0000 0.7535
C ×8 at 0.5617 0.7037 0.7058
C ×8 at 0.7865 0.2088 0.2154
C ×4 at 0.2276 0.0000 0.0922
C ×8 at 0.6104 0.0997 0.0743
C ×8 at 0.1511 0.1218 0.5152
C ×4 at 0.5151 0.0000 0.2760
C ×8 at 0.8991 0.9015 0.9703
C ×8 at 0.6454 0.1024 0.4132
S ×4 at 0.2261 0.0000 0.7648
S ×4 at 0.0564 0.0000 0.7258
O ×8 at 0.5112 0.7563 0.6866
O ×8 at 0.4008 0.8470 0.0249
O ×8 at 0.1595 0.1186 0.3873
O ×4 at 0.5495 0.0000 0.7006
O ×8 at 0.6536 0.1600 0.5064
O ×8 at 0.7576 0.2338 0.8276
O ×4 at 0.7203 0.0000 0.8119
O ×8 at 0.5734 0.6584 0.0918
Volume 523.3 Å³ per formula unit, formation energy −586 kcal/mol